## Relaxed crystal structures (computed, from a machine-learned potential, ±0.05 eV per atom)

Fe3Te2Se
Space group P4mm (No. 99), 12 atoms in the conventional cell
Cell: a = 3.659 Å, c = 18.585 Å
Fe ×2 at 0.0000 0.5000 0.9948; neighbours 4 Fe at 2.59 Å, 4 Te at 2.59 Å
Fe ×2 at 0.0000 0.5000 0.3433; neighbours 2 Se at 2.41 Å, 4 Fe at 2.59 Å, 2 Te at 2.59 Å
Fe ×2 at 0.0000 0.5000 0.6689; neighbours 2 Se at 2.41 Å, 4 Fe at 2.59 Å, 2 Te at 2.59 Å
Te ×1 at 0.0000 0.0000 0.2446; neighbours 4 Fe at 2.59 Å
Te ×1 at 0.0000 0.0000 0.5704; neighbours 4 Fe at 2.59 Å
Te ×1 at 0.0000 0.0000 0.8960; neighbours 4 Fe at 2.59 Å
Te ×1 at 0.5000 0.5000 0.0936; neighbours 4 Fe at 2.59 Å
Se ×1 at 0.5000 0.5000 0.4280; neighbours 4 Fe at 2.41 Å
Se ×1 at 0.5000 0.5000 0.7534; neighbours 4 Fe at 2.41 Å
Volume 124.4 Å³ per formula unit, formation energy -0.84 eV per formula unit

Li8Zn2Ge3
Space group R-3c (No. 167), 78 atoms in the conventional cell
Cell: a = 7.499 Å, c = 24.181 Å
Li ×12 at 0.6667 0.3333 0.0328; neighbours 7 Li at 2.44–2.87 Å, 3 Ge at 2.72 Å, 1 Zn at 2.88 Å
Li ×36 at 0.9976 0.3510 0.8044; neighbours 6 Li at 2.63–3.02 Å, 4 Ge at 2.72–2.87 Å, 2 Zn at 2.72–2.81 Å
Zn ×12 at 0.0000 0.0000 0.0802; neighbours 3 Ge at 2.53 Å, 7 Li at 2.72–2.88 Å
Ge ×18 at 0.0089 0.3422 0.9167; neighbours 2 Zn at 2.53 Å, 10 Li at 2.72–2.87 Å
Volume 196.3 Å³ per formula unit, formation energy -4.72 eV per formula unit

Pr4MnS7
Space group P2_1 (No. 4), 24 atoms in the conventional cell
Cell: a = 9.596 Å, b = 6.838 Å, c = 9.783 Å, β = 118.73 °
Pr ×2 at 0.8837 0.3043 0.1529; neighbours 7 S at 2.70–3.29 Å
Pr ×2 at 0.3415 0.1996 0.2186; neighbours 7 S at 2.77–3.15 Å
Pr ×2 at 0.2607 0.2142 0.6156; neighbours 7 S at 2.77–3.04 Å
Pr ×2 at 0.2418 0.6978 0.3617; neighbours 7 S at 2.67–3.39 Å
Mn ×2 at 0.5092 0.0069 0.9882; neighbours 6 S at 2.56–3.11 Å
S ×2 at 0.7285 0.7462 0.0927; neighbours 2 Mn at 2.57–2.60 Å, 3 Pr at 2.80–3.29 Å
S ×2 at 0.4005 0.7989 0.1364; neighbours 2 Mn at 2.58–2.69 Å, 4 Pr at 2.83–3.30 Å
S ×2 at 0.3548 0.8060 0.7383; neighbours 2 Mn at 2.56–3.11 Å, 4 Pr at 2.83–3.39 Å
S ×2 at 0.0376 0.5054 0.4399; neighbours 4 Pr at 2.76–3.01 Å
S ×2 at 0.0946 0.4971 0.0867; neighbours 4 Pr at 2.73–3.23 Å
S ×2 at 0.4597 0.4125 0.5028; neighbours 5 Pr at 2.70–3.15 Å
S ×2 at 0.1328 0.0638 0.3168; neighbours 4 Pr at 2.67–2.77 Å
Volume 281.4 Å³ per formula unit, formation energy -25.18 eV per formula unit

CoHCO3
Space group R-3 (No. 148), 108 atoms in the conventional cell
Cell: a = 10.453 Å, c = 11.545 Å
Co ×18 at 0.7907 0.9438 0.4188; neighbours 6 O at 1.83–2.00 Å
H ×18 at 0.8986 0.0877 0.1717; neighbours 1 C at 1.09 Å
C ×18 at 0.8826 0.5501 0.5012; neighbours 1 H at 1.09 Å, 2 O at 1.24–1.28 Å
O ×18 at 0.3298 0.9579 0.5804; neighbours 1 C at 1.24 Å, 1 Co at 1.98 Å
O ×18 at 0.1309 0.1786 0.5771; neighbours 3 Co at 1.83–1.85 Å
O ×18 at 0.8314 0.5927 0.5835; neighbours 1 C at 1.28 Å, 2 Co at 1.99 Å
Volume 60.7 Å³ per formula unit, formation energy -6.15 eV per formula unit

## Relaxed crystal structures (±5 kJ/mol per atom)

### Mg14AlGa
Space group Amm2 (No. 38), 32 atoms in the conventional cell
Cell: a = 10.144 Å, b = 6.324 Å, c = 10.833 Å
Mg ×2 at 0.0000 0.5000 0.6651; neighbours 12 Mg at 3.12–3.20 Å
Mg ×2 at 0.0000 0.0000 0.6652; neighbours 12 Mg at 3.12–3.20 Å
Mg ×4 at 0.5000 0.2503 0.9130; neighbours 8 Mg at 3.06–3.17 Å, 2 Ga at 3.09–3.19 Å, 2 Al at 3.09–3.19 Å
Mg ×4 at 0.0000 0.2500 0.9173; neighbours 12 Mg at 3.12–3.21 Å
Mg ×8 at 0.2610 0.2503 0.0853; neighbours 1 Ga at 3.03 Å, 1 Al at 3.03 Å, 10 Mg at 3.06–3.21 Å
Mg ×4 at 0.2529 0.5000 0.8327; neighbours 1 Al at 3.07 Å, 11 Mg at 3.09–3.16 Å
Mg ×4 at 0.2529 0.0000 0.8328; neighbours 1 Ga at 3.07 Å, 11 Mg at 3.09–3.16 Å
Al ×2 at 0.5000 0.5000 0.6682; neighbours 10 Mg at 3.03–3.19 Å
Ga ×2 at 0.5000 0.0000 0.6685; neighbours 10 Mg at 3.03–3.19 Å
Volume 347.5 Å³ per formula unit, formation energy -5 kJ/mol

### KHoW2O8
Space group C2/c (No. 15), 48 atoms in the conventional cell
Cell: a = 10.597 Å, b = 10.307 Å, c = 7.501 Å, β = 130.70 °
K ×4 at 0.0000 0.7989 0.7500; neighbours 12 O at 2.77–3.35 Å
Ho ×4 at 0.0000 0.7716 0.2500; neighbours 8 O at 2.25–2.67 Å
W ×8 at 0.8034 0.5000 0.2637; neighbours 6 O at 1.78–2.29 Å
O ×8 at 0.9765 0.3911 0.5294; neighbours 2 W at 1.96–2.09 Å, 1 Ho at 2.25 Å, 1 K at 3.00 Å
O ×8 at 0.8093 0.4241 0.0558; neighbours 2 W at 1.78–2.29 Å, 2 K at 2.77–2.80 Å
O ×8 at 0.6250 0.4193 0.1868; neighbours 1 W at 1.78 Å, 1 Ho at 2.26 Å, 2 K at 2.89–3.35 Å
O ×8 at 0.7257 0.6589 0.1252; neighbours 1 W at 1.82 Å, 2 Ho at 2.32–2.67 Å, 1 K at 3.12 Å
Volume 155.3 Å³ per formula unit, formation energy -3168 kJ/mol

### BNF4
Space group P1 (No. 1), 24 atoms in the conventional cell
Cell: a = 5.778 Å, b = 8.083 Å, c = 8.095 Å, α = 89.96 °, β = 89.86 °, γ = 88.79 °
B ×1 at 0.3024 0.6166 0.9023; neighbours 3 F at 1.31 Å
B ×1 at 0.3160 0.1218 0.6017; neighbours 3 F at 1.30 Å
B ×1 at 0.8292 0.3780 0.1010; neighbours 3 F at 1.30 Å
B ×1 at 0.8144 0.8821 0.4011; neighbours 3 F at 1.31 Å
N ×1 at 0.4102 0.7046 0.3252; neighbours 1 F at 1.31 Å
N ×1 at 0.4073 0.1948 0.1260; neighbours 1 F at 1.31 Å
N ×1 at 0.8806 0.3044 0.6266; neighbours 1 F at 1.31 Å
N ×1 at 0.8941 0.7973 0.8261; neighbours 1 F at 1.31 Å
F ×1 at 0.1867 0.5571 0.0286; neighbours 1 B at 1.32 Å
F ×1 at 0.1855 0.9997 0.5522; neighbours 1 B at 1.32 Å
F ×1 at 0.6890 0.4975 0.0491; neighbours 1 B at 1.32 Å
F ×1 at 0.6898 0.9488 0.5211; neighbours 1 B at 1.32 Å
F ×1 at 0.3982 0.7609 0.9143; neighbours 1 B at 1.31 Å
F ×1 at 0.3800 0.2337 0.4956; neighbours 1 B at 1.31 Å
F ×1 at 0.9072 0.2672 0.9963; neighbours 1 B at 1.31 Å
F ×1 at 0.9106 0.7360 0.4215; neighbours 1 B at 1.31 Å
F ×1 at 0.8144 0.4564 0.6620; neighbours 1 N at 1.31 Å
F ×1 at 0.3772 0.1302 0.7564; neighbours 1 B at 1.30 Å
F ×1 at 0.3786 0.5524 0.3738; neighbours 1 N at 1.31 Å
F ×1 at 0.8378 0.9622 0.2621; neighbours 1 B at 1.31 Å
F ×1 at 0.8860 0.3705 0.2568; neighbours 1 B at 1.30 Å
F ×1 at 0.3326 0.0468 0.1611; neighbours 1 N at 1.31 Å
F ×1 at 0.3179 0.5310 0.7658; neighbours 1 B at 1.31 Å
F ×1 at 0.8543 0.9501 0.8730; neighbours 1 N at 1.31 Å
Volume 94.5 Å³ per formula unit, formation energy -938 kJ/mol